# Relaxed crystal structures (computed, from a machine-learned potential, ±0.05 eV per atom)

### NiTa8C4S8
Space group R-3m (No. 166), 63 atoms in the conventional cell
Cell: a = 6.556 Å, c = 25.274 Å
Ta ×18 at 0.5021 0.4979 0.1205; neighbours 3 C at 2.21–2.24 Å, 3 S at 2.47–2.50 Å
Ta ×6 at 0.0000 0.0000 0.1211; neighbours 3 C at 2.22 Å, 3 S at 2.52 Å
Ni ×3 at 0.6667 0.3333 0.3333; neighbours 6 S at 2.38 Å
C ×9 at 0.8333 0.6667 0.1667; neighbours 6 Ta at 2.21 Å
C ×3 at 0.3333 0.6667 0.1667; neighbours 6 Ta at 2.24 Å
S ×18 at 0.4984 0.5016 0.2770; neighbours 1 Ni at 2.38 Å, 3 Ta at 2.50–2.52 Å
S ×6 at 0.0000 0.0000 0.2770; neighbours 3 Ta at 2.47 Å
Volume 313.6 Å³ per formula unit, formation energy -21.47 eV per formula unit

### ScNiC2
Space group P4/nmm (No. 129), 8 atoms in the conventional cell, origin choice 2
Cell: a = 3.347 Å, c = 7.254 Å
Sc ×2 at 0.2500 0.2500 0.6580; neighbours 9 C at 2.19–2.69 Å, 4 Ni at 2.99 Å, 8 Sc at 3.29–3.35 Å
Ni ×2 at 0.2500 0.7500 0.0000; neighbours 4 C at 2.06 Å, 4 Ni at 2.37 Å, 4 Sc at 2.99 Å
C ×2 at 0.2500 0.2500 0.1668; neighbours 1 C at 1.37 Å, 4 Ni at 2.06 Å, 4 Sc at 2.69 Å
C ×2 at 0.2500 0.2500 0.3557; neighbours 1 C at 1.37 Å, 5 Sc at 2.19–2.37 Å
Volume 40.6 Å³ per formula unit, formation energy -1.44 eV per formula unit

### Sc3NiC4
Space group Immm (No. 71), 16 atoms in the conventional cell
Cell: a = 3.395 Å, b = 4.383 Å, c = 11.904 Å
Sc ×4 at 0.0000 0.0000 0.1878; neighbours 6 C at 2.35 Å, 2 Ni at 2.81 Å, 10 Sc at 3.13–4.09 Å
Sc ×2 at 0.5000 0.0000 0.5000; neighbours 8 C at 2.37 Å, 4 Ni at 2.77 Å, 10 Sc at 3.13–4.09 Å
Ni ×2 at 0.5000 0.0000 0.0000; neighbours 4 C at 2.08 Å, 8 Sc at 2.77–2.81 Å
C ×8 at 0.5000 0.3333 0.1249; neighbours 1 C at 1.46 Å, 1 Ni at 2.08 Å, 5 Sc at 2.35–2.37 Å
Volume 88.5 Å³ per formula unit, formation energy -4.24 eV per formula unit

### Sm2Ni22C3
Space group Cmce (No. 64), 216 atoms in the conventional cell
Cell: a = 11.299 Å, b = 14.883 Å, c = 14.530 Å
Sm ×8 at 0.7500 0.9340 0.2500; neighbours 4 C at 3.01–3.39 Å, 20 Ni at 3.03–3.20 Å
Sm ×8 at 0.0000 0.7930 0.9718; neighbours 19 Ni at 2.78–3.45 Å, 4 C at 3.22–3.38 Å
Ni ×16 at 0.8204 0.7494 0.3181; neighbours 1 C at 1.91 Å, 10 Ni at 2.41–2.75 Å, 2 Sm at 3.03–3.08 Å
Ni ×8 at 0.0000 0.9383 0.1571; neighbours 1 C at 1.88 Å, 9 Ni at 2.41–2.62 Å, 3 Sm at 3.13–3.45 Å
Ni ×16 at 0.1111 0.3803 0.0776; neighbours 1 C at 1.91 Å, 10 Ni at 2.39–2.72 Å, 2 Sm at 2.96–3.06 Å
Ni ×16 at 0.8246 0.9237 0.0493; neighbours 1 C at 1.89 Å, 10 Ni at 2.39–2.68 Å, 2 Sm at 3.00–3.04 Å
Ni ×16 at 0.3247 0.0362 0.0723; neighbours 11 Ni at 2.28–2.61 Å, 1 Sm at 3.11 Å
Ni ×16 at 0.8918 0.7861 0.1564; neighbours 1 C at 1.91 Å, 10 Ni at 2.41–2.68 Å, 2 Sm at 2.95–3.04 Å
Ni ×16 at 0.6280 0.9242 0.6305; neighbours 1 C at 1.89 Å, 11 Ni at 2.45–2.89 Å, 2 Sm at 2.85–3.06 Å
Ni ×16 at 0.3297 0.1239 0.2010; neighbours 11 Ni at 2.28–2.68 Å, 1 Sm at 3.05 Å
Ni ×8 at 0.0000 0.6789 0.2660; neighbours 1 C at 1.90 Å, 11 Ni at 2.29–2.96 Å, 1 Sm at 3.02 Å
Ni ×8 at 0.0000 0.6438 0.0869; neighbours 13 Ni at 2.48–2.72 Å, 1 Sm at 2.78 Å
Ni ×8 at 0.0000 0.5012 0.1747; neighbours 1 C at 1.84 Å, 11 Ni at 2.46–2.96 Å, 2 Sm at 3.19 Å
Ni ×8 at 0.0000 0.8398 0.2888; neighbours 9 Ni at 2.39–2.47 Å, 3 Sm at 3.20–3.31 Å
Ni ×4 at 0.5000 0.0000 0.0000; neighbours 12 Ni at 2.31–2.54 Å
Ni ×16 at 0.2216 0.1888 0.4515; neighbours 2 C at 1.94–1.96 Å, 9 Ni at 2.36–2.67 Å, 2 Sm at 3.15–3.17 Å
Ni ×4 at 0.0000 0.0000 0.0000; neighbours 10 Ni at 2.39–2.64 Å, 2 Sm at 3.11 Å
C ×8 at 0.0000 0.5536 0.2894; neighbours 5 Ni at 1.84–1.90 Å, 2 Sm at 3.39 Å
C ×16 at 0.7552 0.8129 0.0840; neighbours 6 Ni at 1.89–1.96 Å, 3 Sm at 3.01–3.38 Å
Volume 305.4 Å³ per formula unit, formation energy -3.44 eV per formula unit

# Relaxed crystal structures (±5 kJ/mol per atom)

### TbNiC2
Space group Amm2 (No. 38), 8 atoms in the conventional cell
Cell: a = 3.580 Å, b = 4.500 Å, c = 6.022 Å
Tb ×2 at 0.5000 0.5000 0.4996
Ni ×2 at 0.0000 0.5000 0.1103
C ×4 at 0.0000 0.3483 0.8011
Volume 48.5 Å³ per formula unit, formation energy -155 kJ/mol

### Tb2Ni22C3
Space group Cmce (No. 64), 216 atoms in the conventional cell
Cell: a = 11.281 Å, b = 14.856 Å, c = 14.483 Å
Tb ×8 at 0.2500 0.4335 0.2500
Tb ×8 at 0.5000 0.2930 0.9716
Ni ×16 at 0.3203 0.2497 0.3180
Ni ×8 at 0.5000 0.4386 0.1575
Ni ×16 at 0.6110 0.8799 0.0774
Ni ×16 at 0.3252 0.4235 0.0495
Ni ×16 at 0.8243 0.5358 0.0727
Ni ×16 at 0.3920 0.2864 0.1561
Ni ×16 at 0.1277 0.4240 0.6302
Ni ×16 at 0.8303 0.6231 0.2015
Ni ×8 at 0.5000 0.1798 0.2668
Ni ×8 at 0.5000 0.1443 0.0865
Ni ×8 at 0.5000 0.0010 0.1746
Ni ×8 at 0.5000 0.3402 0.2888
Ni ×4 at 0.5000 0.0000 0.0000
Ni ×16 at 0.7216 0.6887 0.4513
Ni ×4 at 0.5000 0.5000 0.0000
C ×8 at 0.5000 0.0543 0.2890
C ×16 at 0.2554 0.3130 0.0841
Volume 303.4 Å³ per formula unit, formation energy -336 kJ/mol